LaClO2 polymorphs (calculated, ±0.6 kcal/mol)

A) P2_1/m, 69.5 Å³ per formula unit, energy above the lowest 0.0 kcal/mol; a = 4.912 Å, b = 4.414 Å, c = 6.679 Å, β = 106.3 °
   La (0.684, 0.250, 0.327): 7 O at 2.42–2.72 Å, 4 Cl at 2.88–3.80 Å
   Cl (0.718, 0.250, 0.903): 4 La at 2.88–3.80 Å
   O (0.261, 0.250, 0.464): 1 O at 1.49 Å, 4 La at 2.50–2.72 Å
   O (0.107, 0.250, 0.627): 1 O at 1.49 Å, 3 La at 2.42–2.45 Å

B) P-1, 73.6 Å³ per formula unit, energy above the lowest 7.6 kcal/mol; a = 3.841 Å, b = 6.018 Å, c = 6.677 Å, α = 75.5 °, β = 88.9 °, γ = 80.3 °
   La (0.192, 0.843, 0.289): 6 O at 2.40–2.61 Å, 4 Cl at 2.90–3.85 Å
   Cl (0.781, 0.477, 0.274): 4 La at 2.90–3.85 Å
   O (0.619, 0.039, 0.067): 1 O at 1.50 Å, 3 La at 2.43–2.61 Å
   O (0.656, 0.906, 0.510): 1 O at 1.49 Å, 3 La at 2.40–2.54 Å

* * *

LaCo5 polymorphs (±4 kJ/mol)

A) Imma, 88.0 Å³ per formula unit, relative energy 0.0 kJ/mol; a = 7.852 Å, b = 8.758 Å, c = 5.121 Å
   La (0.500, 0.750, 0.734): 18 Co at 2.87–3.29 Å, 8 La at 3.93–5.16 Å
   Co (0.500, 0.412, 0.780): 9 Co at 2.43–3.25 Å, 3 La at 2.87–2.99 Å
   Co (0.250, 0.250, 0.750): 8 Co at 2.43–2.54 Å, 4 La at 3.16–3.29 Å
   Co (0.257, 0.000, 0.500): 8 Co at 2.44–2.56 Å, 4 La at 3.14–3.27 Å

B) P6/mmm, 88.1 Å³ per formula unit, relative energy 0.5 kJ/mol; a = 5.084 Å, c = 3.936 Å
   La (0.000, 0.000, 0.000): 18 Co at 2.94–3.21 Å, 8 La at 3.94–5.08 Å
   Co (0.333, 0.667, 0.000): 9 Co at 2.46–2.94 Å, 3 La at 2.94 Å
   Co (0.500, 0.000, 0.500): 8 Co at 2.46–2.54 Å, 4 La at 3.21 Å

* * *

LaCrTeO6 polymorphs (±1.4 kcal/mol)

A) P-31c, 119.0 Å³ per formula unit, relative energy 0.0 kcal/mol; a = 5.150 Å, c = 10.358 Å
   La: 6 O at 2.44 Å
   Cr: 6 O at 1.98 Å
   Te: 6 O at 1.92 Å
   O: 1 Te at 1.92 Å, 1 Cr at 1.98 Å, 1 La at 2.44 Å
B) P1, 112.3 Å³ per formula unit, relative energy 42.0 kcal/mol; a = 5.398 Å, b = 5.404 Å, c = 5.409 Å, α = 119.9 °, β = 90.4 °, γ = 119.4 °
   La: 12 O at 2.40–3.06 Å
   Cr: 6 O at 1.97 Å
   Te: 6 O at 1.90 Å
   O: 1 Te at 1.90 Å, 1 Cr at 1.97 Å, 2 La at 2.40–3.06 Å
C) P-1, 116.5 Å³ per formula unit, relative energy 35.5 kcal/mol; a = 4.704 Å, b = 4.732 Å, c = 6.043 Å, α = 103.7 °, β = 107.4 °, γ = 105.1 °
   La: 10 O at 2.47–2.86 Å
   Cr: 6 O at 1.91–2.01 Å
   Te: 6 O at 1.87–1.94 Å
   O: 1 Te at 1.87–1.94 Å, 1 Cr at 1.91–2.01 Å, 1 to 2 La at 2.47–2.86 Å